Crystal structure (computed, ±0.7 kcal/mol per atom)

Li2MnCPO7
Space group P1 (No. 1), 48 atoms in the conventional cell
Cell: a = 4.928 Å, b = 6.088 Å, c = 16.947 Å, α = 97.91 °, β = 94.82 °, γ = 94.14 °
Li ×1 at 0.5517 0.9534 0.1087
Li ×1 at 0.6942 0.5018 0.1127
Li ×1 at 0.2363 0.4452 0.3849
Li ×1 at 0.3110 0.9452 0.4009
Li ×1 at 0.6961 0.0461 0.6068
Li ×1 at 0.7783 0.5640 0.6201
Li ×1 at 0.2746 0.5477 0.9052
Li ×1 at 0.6449 0.1365 0.9454
Mn ×1 at 0.1279 0.2060 0.1683
Mn ×1 at 0.7856 0.7272 0.3250
Mn ×1 at 0.2421 0.2788 0.6761
Mn ×1 at 0.8705 0.8085 0.8320
P ×1 at 0.2388 0.7187 0.2081
P ×1 at 0.6778 0.2148 0.2864
P ×1 at 0.3314 0.7907 0.7137
P ×1 at 0.7571 0.2898 0.7888
C ×1 at 0.2086 0.2488 0.0220
C ×1 at 0.7657 0.7426 0.4712
C ×1 at 0.2878 0.2579 0.5305
C ×1 at 0.8128 0.7480 0.9822
O ×1 at 0.9563 0.2175 0.0311
O ×1 at 0.7028 0.7248 0.0458
O ×1 at 0.3809 0.2430 0.0879
O ×1 at 0.2072 0.9019 0.1548
O ×1 at 0.0544 0.5108 0.1695
O ×1 at 0.7747 0.1363 0.2031
O ×1 at 0.5373 0.6685 0.2137
O ×1 at 0.3818 0.2708 0.2774
O ×1 at 0.1454 0.7953 0.2910
O ×1 at 0.7067 0.0319 0.3394
O ×1 at 0.8638 0.4221 0.3249
O ×1 at 0.5592 0.6996 0.4121
O ×1 at 0.2830 0.2363 0.4556
O ×1 at 0.0013 0.7626 0.4466
O ×1 at 0.0683 0.2269 0.5663
O ×1 at 0.7110 0.7626 0.5421
O ×1 at 0.5095 0.3063 0.5780
O ×1 at 0.3156 0.9733 0.6598
O ×1 at 0.1577 0.5817 0.6705
O ×1 at 0.8541 0.2090 0.7083
O ×1 at 0.6298 0.7376 0.7240
O ×1 at 0.4549 0.3385 0.7787
O ×1 at 0.2207 0.8641 0.7941
O ×1 at 0.7923 0.1153 0.8460
O ×1 at 0.9302 0.5012 0.8300
O ×1 at 0.6426 0.7855 0.9200
O ×1 at 0.3138 0.2827 0.9598
O ×1 at 0.0611 0.7457 0.9725
Volume 125.0 Å³ per formula unit, formation energy -615 kcal/mol